Crystal structure (computed, machine-learned potential, ±0.03 eV per atom)

### TaO3
Space group P2_1/m (No. 11), 8 atoms in the conventional cell
Cell: a = 4.038 Å, b = 2.943 Å, c = 6.881 Å, β = 97.64 °
Ta ×2 at 0.7914 0.2500 0.6840; neighbours 8 O at 2.01–2.25 Å
O ×2 at 0.5699 0.7500 0.8175; neighbours 2 Ta at 2.01 Å
O ×2 at 0.7412 0.7500 0.4601; neighbours 4 Ta at 2.12–2.25 Å
O ×2 at 0.0749 0.7500 0.8183; neighbours 2 Ta at 2.01 Å
Volume 40.5 Å³ per formula unit, formation energy -9.13 eV per formula unit